Mixtures of solids and their lowest-energy products at 0 K (computed, machine-learned potential)

6 AsF5 + 5 W = 6 As + 5 WF6   -13.65 ± 0.8 eV
TbBr3 + Zn: no products of lower energy found
3 B2O3 + La2O3 = 2 LaB3O6   -3.40 ± 0.3 eV
AlCl3 + SiCl4: no products of lower energy found
2 NdCl3 + 2 Tm = Nd + NdCl2 + 2 TmCl2   -0.87 ± 0.2 eV
CrF3 + NdF3: no products of lower energy found

2 Sm2Te3 + OsTe2 ⟶ Os + 4 SmTe2   -11 ± 50 kJ/mol
H2Se + Nd2Se3 ⟶ H2 + 2 NdSe2   -47 ± 40 kJ/mol
Cr2S3 + Li2S ⟶ 2 LiCrS2   -63 ± 18 kJ/mol

3 PtO2 + 4 Ho = 3 Pt + 2 Ho2O3
Formation energies (kcal/mol): PtO2 -39.6; Ho 0.0; Pt 0.0; Ho2O3 -451.2.
ΔE = 3×(0.0) + 2×(-451.2) − 3×(-39.6) − 4×(0.0) ≈ -784 ± 6 kcal/mol

BeF2 + AsF3: no products of lower energy found

Ac2O3 + Na2O: no products of lower energy found

6 Ga2O3 + 12 Nd2O3 = Nd3Ga5O12 + 7 Nd3GaO6
Formation energies (kcal/mol): Ga2O3 -262.6; Nd2O3 -431.8; Nd3Ga5O12 -1341.1; Nd3GaO6 -790.6.
ΔE = 1×(-1341.1) + 7×(-790.6) − 6×(-262.6) − 12×(-431.8) ≈ -118 ± 15 kcal/mol

TaBr5 + YbBr3: no products of lower energy found

3 K2S + 2 Dy = 5 K + DyS + KDyS2
Formation energies (kcal/mol): K2S -87; Dy 0; K 0; DyS -106; KDyS2 -201.
ΔE = 5×(0) + 1×(-106) + 1×(-201) − 3×(-87) − 2×(0) = -46 ± 9 kcal/mol

La2Se3 + Rh: no products of lower energy found
3 BaO + 2 Tm → 3 Ba + Tm2O3   -58 ± 4 kcal/mol

Ho2Se3 + 2 Gd -> Ho + 2 GdSe + HoSe   -1.52 ± 0.3 eV
PdS + Ir: no products of lower energy found
SbBr3 + GaBr3: no products of lower energy found
FeS + Bi: no products of lower energy found
PdF4 + 4 Na -> Pd + 4 NaF   -18.22 ± 0.18 eV
V2O5 + Er2O3 -> 2 ErVO4   -2.58 ± 0.2 eV

HoI3 + SmI3: no products of lower energy found

ScBr3 + NiBr2: no products of lower energy found

TcCl4 + TbCl3: no products of lower energy found